## Relaxed crystal structure (calculated, ±3 kJ/mol per atom)

HgPdF4
Space group P2_1/c (No. 14), 12 atoms in the conventional cell
Cell: a = 5.485 Å, b = 5.402 Å, c = 5.494 Å, β = 91.92 °
Hg ×2 at 0.0000 0.5000 0.5000; neighbours 6 F at 2.18–2.38 Å
Pd ×2 at 0.5000 0.5000 0.0000; neighbours 6 F at 2.15–2.19 Å
F ×4 at 0.3392 0.1816 0.8089; neighbours 2 Pd at 2.17 Å, 1 Hg at 2.38 Å
F ×4 at 0.1676 0.8351 0.3598; neighbours 1 Pd at 2.15 Å, 2 Hg at 2.18–2.33 Å
Volume 81.3 Å³ per formula unit, formation energy -801 kJ/mol